## Lowest-energy products of mixtures of solids, 0 K (computed, from a machine-learned potential)

PdCl2 + HfCl4: no products of lower energy found

PbS2 + 2 Ag -> Ag2S + PbS
Formation energies (kcal/mol): PbS2 -21; Ag 0; Ag2S -7; PbS -23.
ΔE = 1×(-7) + 1×(-23) − 1×(-21) − 2×(0) = -9 ± 4 kcal/mol

GeSe2 + 2 EuSe -> Eu2GeSe4
Formation energies (kcal/mol): GeSe2 -22; EuSe -109; Eu2GeSe4 -241.
ΔE = 1×(-241) − 1×(-22) − 2×(-109) = -1 ± 5 kcal/mol

As2S3 + 5 PtS -> PtAs2 + 4 PtS2
Formation energies (kcal/mol): As2S3 -21.1; PtS -18.9; PtAs2 -40.1; PtS2 -25.6.
ΔE = 1×(-40.1) + 4×(-25.6) − 1×(-21.1) − 5×(-18.9) ≈ -27 ± 8 kcal/mol

TaCl5 + 5 Cs -> Ta + 5 CsCl
Formation energies (kcal/mol): TaCl5 -208.6; Cs 0.0; Ta 0.0; CsCl -106.1.
ΔE = 1×(0.0) + 5×(-106.1) − 1×(-208.6) − 5×(0.0) ≈ -322 ± 5 kcal/mol

Np2O5 + Hg -> HgO + 2 NpO2
Formation energies (kcal/mol): Np2O5 -519.9; Hg 0.0; HgO -21.4; NpO2 -254.4.
ΔE = 1×(-21.4) + 2×(-254.4) − 1×(-519.9) − 1×(0.0) ≈ -10 ± 4 kcal/mol


3 PdCl2 + 2 Re -> 3 Pd + 2 ReCl3
Formation energies (kcal/mol): PdCl2 -43.09; Re 0.00; Pd 0.00; ReCl3 -69.86.
ΔE = 3×(0.00) + 2×(-69.86) − 3×(-43.09) − 2×(0.00) ≈ -10 ± 5 kcal/mol

3 RuBr3 + 4 Ir -> 3 IrBr3 + Ru3Ir
Formation energies (kcal/mol): RuBr3 -33.0; Ir 0.0; IrBr3 -34.2; Ru3Ir -5.4.
ΔE = 3×(-34.2) + 1×(-5.4) − 3×(-33.0) − 4×(0.0) ≈ -9 ± 7 kcal/mol

3 EuSe + 2 Sb2Se3 -> Eu3Sb4Se9
Formation energies (kcal/mol): EuSe -109; Sb2Se3 -32; Eu3Sb4Se9 -397.
ΔE = 1×(-397) − 3×(-109) − 2×(-32) = -6 ± 11 kcal/mol

US3 + 2 Tl -> Tl2S + US2
Formation energies (kcal/mol): US3 -131; Tl 0; Tl2S -20; US2 -127.
ΔE = 1×(-20) + 1×(-127) − 1×(-131) − 2×(0) = -16 ± 12 kcal/mol

AsCl3 + TaCl5: no products of lower energy found

IrBr3 + Lu -> Ir + LuBr3
Formation energies (kcal/mol): IrBr3 -34.2; Lu 0.0; Ir 0.0; LuBr3 -183.6.
ΔE = 1×(0.0) + 1×(-183.6) − 1×(-34.2) − 1×(0.0) ≈ -149 ± 2 kcal/mol


## CoPd3 polymorphs (±0.6 kcal/mol)

a) Pm-3m, 55.7 Å³ per formula unit, energy above the lowest 0.0 kcal/mol; a = 3.818 Å
   Co (0.500, 0.500, 0.500): 12 Pd at 2.70 Å
   Pd (0.500, 0.000, 0.000): 4 Co at 2.70 Å, 8 Pd at 2.70 Å

b) P6_3/mmc, 55.7 Å³ per formula unit, energy above the lowest 0.7 kcal/mol; a = 5.408 Å, c = 4.401 Å
   Co (0.667, 0.333, 0.250): 12 Pd at 2.69–2.70 Å
   Pd (0.338, 0.169, 0.750): 8 Pd at 2.67–2.74 Å, 4 Co at 2.69–2.70 Å


## CsPdCl3 polymorphs (±7 meV/atom)

a) Pm-3m, 121.5 Å³ per formula unit, relative energy 23 meV/atom; a = 4.953 Å
   Cs (0.000, 0.000, 0.000): 12 Cl at 3.50 Å
   Pd (0.500, 0.500, 0.500): 6 Cl at 2.48 Å
   Cl (0.500, 0.500, 0.000): 2 Pd at 2.48 Å, 4 Cs at 3.50 Å

b) Ibam, 148.3 Å³ per formula unit, relative energy 0 meV/atom; a = 10.555 Å, b = 13.595 Å, c = 8.269 Å
   Cs (0.500, 0.176, 0.250): 10 Cl at 3.49–3.66 Å
   Pd (0.646, 0.449, 0.500): 4 Cl at 2.27–2.33 Å
   Cl (0.562, 0.607, 0.500): 2 Pd at 2.32 Å, 2 Cs at 3.66 Å
   Cl (0.848, 0.506, 0.500): 1 Pd at 2.27 Å, 4 Cs at 3.49–3.60 Å
   Cl (0.279, 0.292, 0.000): 1 Pd at 2.28 Å, 4 Cs at 3.49–3.62 Å


## Crystal structures (±5 kJ/mol per atom)

CsPdF3
Space group Pm-3m (No. 221), 5 atoms in the conventional cell
Cell: a = 4.346 Å
Cs ×1; neighbours 12 F at 3.07 Å
Pd ×1; neighbours 6 F at 2.17 Å
F ×3; neighbours 2 Pd at 2.17 Å, 4 Cs at 3.07 Å
Volume 82.1 Å³ per formula unit, formation energy -979 kJ/mol
Same arrangement of atoms: BeThO3, NpRuO3, BeTbO3, SrDyO3

---

MgH20C4P2N8O12
Space group P2_1/c (No. 14), 94 atoms in the conventional cell
Cell: a = 5.332 Å, b = 21.023 Å, c = 8.912 Å, β = 125.60 °
Mg ×2; neighbours 6 O at 2.05–2.15 Å
P ×4; neighbours 4 O at 1.50–1.58 Å
H ×4; neighbours 1 O at 1.00 Å
H ×4; neighbours 1 O at 0.99 Å
H ×4; neighbours 1 N at 1.01 Å
H ×4; neighbours 1 N at 1.01 Å
H ×4; neighbours 1 N at 1.01 Å
H ×4; neighbours 1 N at 1.01 Å
H ×4; neighbours 1 N at 1.01 Å
H ×4; neighbours 1 N at 1.01 Å
H ×4; neighbours 1 N at 1.01 Å
H ×4; neighbours 1 N at 1.01 Å
C ×4; neighbours 1 O at 1.27 Å, 2 N at 1.34 Å
C ×4; neighbours 1 O at 1.26 Å, 2 N at 1.34 Å
N ×4; neighbours 2 H at 1.01 Å, 1 C at 1.34 Å
N ×4; neighbours 2 H at 1.01 Å, 1 C at 1.34 Å
N ×4; neighbours 2 H at 1.01 Å, 1 C at 1.34 Å
N ×4; neighbours 2 H at 1.01 Å, 1 C at 1.35 Å
O ×4; neighbours 1 P at 1.50 Å, 1 Mg at 2.05 Å
O ×4; neighbours 1 P at 1.51 Å, 1 Mg at 2.08 Å
O ×4; neighbours 1 H at 1.00 Å, 1 P at 1.57 Å
O ×4; neighbours 1 H at 0.99 Å, 1 P at 1.58 Å
O ×4; neighbours 1 C at 1.27 Å, 1 Mg at 2.15 Å
O ×4; neighbours 1 C at 1.26 Å
Volume 406.2 Å³ per formula unit, formation energy -4686 kJ/mol

---

Li3FeBO4
Space group I4_1/a (No. 88), 144 atoms in the conventional cell
Cell: a = 9.997 Å, c = 12.578 Å
Li ×16; neighbours 4 O at 1.86–2.16 Å
Li ×16; neighbours 5 O at 1.84–2.21 Å
Li ×16; neighbours 4 O at 1.84–2.10 Å
Fe ×16; neighbours 4 O at 1.98–2.05 Å
B ×16; neighbours 4 O at 1.47–1.52 Å
O ×16; neighbours 1 B at 1.50 Å, 3 Li at 1.84–2.16 Å, 1 Fe at 1.98 Å
O ×16; neighbours 1 B at 1.50 Å, 3 Li at 1.84–1.91 Å, 1 Fe at 2.05 Å
O ×16; neighbours 1 B at 1.52 Å, 4 Li at 1.96–2.21 Å, 1 Fe at 1.99 Å
O ×16; neighbours 1 B at 1.47 Å, 3 Li at 1.93–2.14 Å, 1 Fe at 1.99 Å
Volume 78.6 Å³ per formula unit, formation energy -1914 kJ/mol
Same arrangement of atoms: Li3CoBO4


## CsPdX3 (Pm-3m), X = F, Cl and Br (±3 kJ/mol per atom)

| compound | a (Å) | X–Pd distance (Å) | formation energy from the elements (kJ/mol) |
| --- | --- | --- | --- |
| CsPdF3 | 4.346 | 2.17 | -979 |
| CsPdCl3 | 4.953 | 2.48 | -636 |
| CsPdBr3 | 5.199 | 2.60 | -521 |